## Crystal structure (computed, machine-learned potential, ±0.03 eV/atom)

Na5Co2C4PO16
Space group C2/c (No. 15), 112 atoms in the conventional cell
Cell: a = 13.358 Å, b = 13.585 Å, c = 9.633 Å, β = 132.92 °
Na ×8 at 0.7484 0.8475 0.8157
Na ×8 at 0.8413 0.5858 0.8364
Na ×4 at 0.5000 0.6648 0.7500
Co ×4 at 0.0000 0.0000 0.5000
Co ×4 at 0.7500 0.7500 0.5000
P ×4 at 0.5000 0.8779 0.7500
C ×8 at 0.8234 0.9645 0.5861
C ×8 at 0.0041 0.7761 0.9371
O ×8 at 0.5329 0.6512 0.5421
O ×8 at 0.8230 0.9736 0.7179
O ×8 at 0.8789 0.7570 0.7874
O ×8 at 0.7320 0.6107 0.5247
O ×8 at 0.4636 0.9545 0.8296
O ×8 at 0.3779 0.8159 0.5938
O ×8 at 0.0986 0.7161 0.9870
O ×8 at 0.8762 0.0301 0.5574
Volume 320.0 Å³ per formula unit, formation energy -1.760 eV/atom

---

## Crystal structures (±0.05 eV per atom)

### NaCoCSO7
Space group P1 (No. 1), 22 atoms in the conventional cell
Cell: a = 4.848 Å, b = 6.432 Å, c = 9.099 Å, α = 85.95 °, β = 87.55 °, γ = 86.38 °
Na ×1 at 0.7824 0.5649 0.2222
Na ×1 at 0.1800 0.0934 0.7982
Co ×1 at 0.2406 0.2473 0.3464
Co ×1 at 0.7646 0.7292 0.6524
C ×1 at 0.3647 0.2403 0.0959
C ×1 at 0.6390 0.7463 0.9015
S ×1 at 0.2856 0.7381 0.4282
S ×1 at 0.7158 0.2495 0.5707
O ×1 at 0.5704 0.7401 0.0313
O ×1 at 0.1126 0.2742 0.1528
O ×1 at 0.5345 0.2219 0.2064
O ×1 at 0.1708 0.9334 0.3597
O ×1 at 0.2729 0.5757 0.3223
O ×1 at 0.8647 0.3127 0.4313
O ×1 at 0.5822 0.7524 0.4605
O ×1 at 0.4238 0.2185 0.5382
O ×1 at 0.1355 0.6774 0.5668
O ×1 at 0.8427 0.0539 0.6365
O ×1 at 0.7231 0.4083 0.6769
O ×1 at 0.4738 0.7863 0.7898
O ×1 at 0.8916 0.7137 0.8454
O ×1 at 0.4288 0.2268 0.9666
Volume 141.1 Å³ per formula unit, formation energy -16.97 eV per formula unit

---

### Na2CoCSO7
Space group P2_1/m (No. 11), 24 atoms in the conventional cell
Cell: a = 5.161 Å, b = 6.624 Å, c = 8.880 Å, β = 91.22 °
Na ×4 at 0.2268 0.5021 0.2892
Co ×2 at 0.7760 0.7500 0.1430
C ×2 at 0.7138 0.7500 0.4173
S ×2 at 0.7224 0.2500 0.0785
O ×2 at 0.3271 0.2500 0.4445
O ×2 at 0.9430 0.7500 0.3608
O ×2 at 0.5258 0.7500 0.3163
O ×2 at 0.1645 0.7500 0.0731
O ×2 at 0.4348 0.2500 0.0617
O ×4 at 0.8079 0.0702 0.1620
Volume 151.8 Å³ per formula unit, formation energy -21.44 eV per formula unit

---

### Na6Co2C4SO16
Space group Fd-3 (No. 203), 232 atoms in the conventional cell, origin choice 2
Cell: a = 13.791 Å
Na ×48 at 0.6250 0.9087 0.1250
Co ×16 at 0.7500 0.7500 0.0000
C ×32 at 0.2185 0.2185 0.2185
S ×8 at 0.3750 0.3750 0.3750
O ×96 at 0.6484 0.7785 0.2310
O ×32 at 0.3131 0.4369 0.3131
Volume 327.9 Å³ per formula unit, formation energy -53.56 eV per formula unit

---

### Na2CoSiCO7
Space group P2_1/m (No. 11), 48 atoms in the conventional cell
Cell: a = 10.005 Å, b = 6.185 Å, c = 10.435 Å, β = 115.50 °
Na ×4 at 0.4932 0.0072 0.7292
Na ×4 at 0.0113 0.9958 0.7407
Co ×2 at 0.7852 0.7500 0.8636
Co ×2 at 0.2993 0.7500 0.8985
Si ×2 at 0.3689 0.2500 0.9233
Si ×2 at 0.8880 0.2500 0.9310
C ×2 at 0.1709 0.7500 0.5449
C ×2 at 0.6871 0.7500 0.5780
O ×2 at 0.4091 0.2500 0.5482
O ×2 at 0.8964 0.2500 0.5866
O ×2 at 0.1051 0.7500 0.6252
O ×2 at 0.6324 0.7500 0.6761
O ×2 at 0.3113 0.7500 0.6103
O ×2 at 0.8244 0.7500 0.6229
O ×2 at 0.6203 0.7500 0.9170
O ×2 at 0.1200 0.7500 0.9186
O ×2 at 0.5353 0.2500 0.9269
O ×2 at 0.0608 0.2500 0.9526
O ×4 at 0.2903 0.0316 0.8353
O ×4 at 0.8078 0.0370 0.8362
Volume 145.7 Å³ per formula unit, formation energy -22.42 eV per formula unit

---

### Na2CoSiCO7
Space group P2_1/m (No. 11), 24 atoms in the conventional cell
Cell: a = 4.981 Å, b = 6.178 Å, c = 9.666 Å, β = 91.67 °
Na ×4 at 0.2568 0.9985 0.2562
Co ×2 at 0.6879 0.2500 0.1040
Si ×2 at 0.8267 0.7500 0.0776
C ×2 at 0.7518 0.2500 0.4428
O ×2 at 0.2544 0.7500 0.4276
O ×2 at 0.5473 0.2500 0.3636
O ×2 at 0.9813 0.2500 0.3866
O ×2 at 0.3084 0.2500 0.0777
O ×2 at 0.1550 0.7500 0.0710
O ×4 at 0.7476 0.9684 0.1624
Volume 148.7 Å³ per formula unit, formation energy -22.40 eV per formula unit

---

### NdCoC2
Space group Cc (No. 9), 16 atoms in the conventional cell
Cell: a = 5.315 Å, b = 5.314 Å, c = 7.391 Å, β = 101.51 °
Nd ×4 at 0.0026 0.0718 0.4517
Co ×4 at 0.9459 0.5701 0.2579
C ×4 at 0.0213 0.4244 0.0256
C ×4 at 0.1742 0.6816 0.6779
Volume 51.1 Å³ per formula unit, formation energy -1.45 eV per formula unit

---

### CoNd4Si4C4O22
Space group P2_1/c (No. 14), 70 atoms in the conventional cell
Cell: a = 11.220 Å, b = 5.634 Å, c = 13.939 Å, β = 104.86 °
Nd ×4 at 0.7690 0.4285 0.4100
Nd ×4 at 0.7691 0.5184 0.1514
Co ×2 at 0.0000 0.0000 0.5000
Si ×4 at 0.0596 0.4965 0.3718
Si ×4 at 0.7773 0.9801 0.2847
C ×4 at 0.4918 0.6316 0.0139
C ×4 at 0.5233 0.7340 0.3382
O ×4 at 0.8655 0.9191 0.2100
O ×4 at 0.5887 0.7428 0.0512
O ×4 at 0.3814 0.7061 0.9927
O ×4 at 0.8912 0.8000 0.0405
O ×4 at 0.5371 0.5339 0.3581
O ×4 at 0.7061 0.7303 0.2805
O ×4 at 0.4888 0.4373 0.1717
O ×4 at 0.1517 0.5501 0.1033
O ×4 at 0.1106 0.7520 0.4204
O ×4 at 0.7033 0.2228 0.2461
O ×4 at 0.0841 0.9852 0.1802
Volume 425.8 Å³ per formula unit, formation energy -93.11 eV per formula unit

---

### Nd2Co2SiC
Space group Immm (No. 71), 12 atoms in the conventional cell
Cell: a = 3.945 Å, b = 6.042 Å, c = 8.781 Å
Nd ×4 at 0.5000 0.0000 0.6919
Co ×4 at 0.0000 0.2945 0.5000
Si ×2 at 0.0000 0.0000 0.0000
C ×2 at 0.0000 0.0000 0.5000
Volume 104.6 Å³ per formula unit, formation energy -2.98 eV per formula unit